Mixtures of solids and their lowest-energy products at 0 K (calculated, from a machine-learned potential)

PbI2 + ErI3: no products of lower energy found
PBr3 + Tb → P + TbBr3   -624 ± 10 kJ/mol
B2O3 + Np2O5: no products of lower energy found
ZrSe2 + PtSe2: no products of lower energy found
YI3 + AgI: no products of lower energy found
Gd2O3 + Ac2O3: no products of lower energy found

MoTe2 + Os: no products of lower energy found
Na2Te + Mn: no products of lower energy found
GaCl3 + Ag: no products of lower energy found
GaI3 + La → Ga + LaI3   -448 ± 10 kJ/mol
SnS + MnS: no products of lower energy found
Pm2O3 + Pb: no products of lower energy found
CeO2 + HgO: no products of lower energy found
RbCl + WCl6: no products of lower energy found

SmN + YN: no products of lower energy found
Ga2O3 + Re: no products of lower energy found
La2Se3 + Ir: no products of lower energy found
15 HgTe + 10 In -> 12 Hg + In4Te3 + 3 HgIn2Te4   -99 ± 40 kcal/mol

Ce2S3 + Hg: no products of lower energy found
MoCl6 + ErCl3: no products of lower energy found
WS2 + PdS: no products of lower energy found
XeF2 + BF3: no products of lower energy found